## MgW2O4 polymorphs (calculated, machine-learned potential, ±5 kJ/mol)

A) P1, 76.0 Å³ per formula unit, relative energy 0.0 kJ/mol; a = 4.955 Å, b = 5.610 Å, c = 11.253 Å, α = 76.5 °, β = 89.7 °, γ = 90.0 °
   Mg: 4 to 6 O at 1.99–2.29 Å
   W: 6 O at 2.08–2.18 Å, 3 W at 2.52–2.63 Å
   O: 1 to 2 Mg at 1.99–2.29 Å, 3 W at 2.08–2.18 Å

B) Pnma, 67.4 Å³ per formula unit, relative energy 8.8 kJ/mol; a = 8.723 Å, b = 2.743 Å, c = 11.269 Å
   Mg: 7 O at 2.10–2.38 Å
   W: 6 O at 2.03–2.17 Å, 4 W at 2.74–2.86 Å
   O: 1 to 2 Mg at 2.10–2.38 Å, 3 W at 2.03–2.17 Å

C) Cm, 76.6 Å³ per formula unit, relative energy 56.8 kJ/mol; a = 10.360 Å, b = 5.887 Å, c = 15.090 Å, β = 92.7 °
   Mg: 4 to 6 O at 1.80–2.17 Å
   W: 4 to 6 O at 1.91–2.29 Å, 2 to 3 W at 2.60–2.81 Å
   O: 0 to 2 Mg at 1.80–2.17 Å, 2 to 4 W at 1.91–2.29 Å

* * *

## MgW2S2Cl8 polymorphs (±8 kJ/mol)

A) P-1, 325.5 Å³ per formula unit, energy above the lowest 78.2 kJ/mol; a = 6.047 Å, b = 7.079 Å, c = 8.058 Å, α = 97.9 °, β = 101.8 °, γ = 101.2 °
   Mg: 4 Cl at 2.43–2.47 Å, 2 S at 2.74 Å
   W: 1 S at 2.11 Å, 4 Cl at 2.27–2.45 Å
   S: 1 W at 2.11 Å, 1 Mg at 2.74 Å
   Cl: 1 W at 2.27–2.45 Å, 0 to 1 Mg at 2.43–2.47 Å
B) P1, 318.6 Å³ per formula unit, energy above the lowest 9.3 kJ/mol; a = 6.088 Å, b = 7.178 Å, c = 7.770 Å, α = 103.0 °, β = 100.0 °, γ = 99.3 °
   Mg: 5 Cl at 2.37–2.61 Å
   W: 1 S at 2.09 Å, 5 Cl at 2.29–2.84 Å
   S: 1 W at 2.09 Å
   Cl: 1 to 2 W at 2.29–2.84 Å, 0 to 1 Mg at 2.37–2.61 Å
C) P1, 307.6 Å³ per formula unit, energy above the lowest 0.0 kJ/mol; a = 6.087 Å, b = 6.922 Å, c = 8.083 Å, α = 75.6 °, β = 69.3 °, γ = 89.3 °
   Mg: 5 Cl at 2.39–2.70 Å, 1 S at 2.72 Å
   W: 1 S at 2.08–2.11 Å, 5 Cl at 2.28–2.89 Å
   S: 1 W at 2.08–2.11 Å, 0 to 1 Mg at 2.72 Å
   Cl: 1 to 2 W at 2.28–2.89 Å, 0 to 1 Mg at 2.39–2.70 Å

* * *

## MgW3TeO12 polymorphs (±3 kcal/mol)

A) P1, 220.9 Å³ per formula unit, energy above the lowest 0.0 kcal/mol; a = 5.040 Å, b = 5.732 Å, c = 7.770 Å, α = 100.1 °, β = 90.7 °, γ = 90.3 °
   Mg: 6 O at 2.01–2.11 Å
   Te: 3 O at 1.89 Å
   W: 6 O at 1.75–2.67 Å
   O: 1 to 2 W at 1.75–2.67 Å, 0 to 1 Mg at 2.01–2.11 Å, 0 to 1 Te at 1.89 Å
B) P1, 222.7 Å³ per formula unit, energy above the lowest 17.4 kcal/mol; a = 5.148 Å, b = 5.586 Å, c = 7.791 Å, α = 96.2 °, β = 90.2 °, γ = 90.7 °
   Mg: 6 O at 1.92–2.20 Å
   Te: 3 O at 1.87–1.95 Å
   W: 6 O at 1.72–2.37 Å
   O: 1 to 2 W at 1.72–2.37 Å, 0 to 1 Mg at 1.92–2.20 Å, 0 to 1 Te at 1.87–1.95 Å

* * *

## MgW4O8 polymorphs (±8 kJ/mol)

1) P1, 150.1 Å³ per formula unit, energy above the lowest 0.0 kJ/mol; a = 5.706 Å, b = 5.714 Å, c = 6.181 Å, α = 63.7 °, β = 63.6 °, γ = 60.2 °
   Mg: 6 O at 2.11–2.19 Å
   W: 6 O at 2.01–2.14 Å, 3 to 4 W at 2.50–2.89 Å
   O: 3 W at 2.01–2.14 Å, 0 to 1 Mg at 2.11–2.19 Å

2) Cm, 153.3 Å³ per formula unit, energy above the lowest 175.3 kJ/mol; a = 14.800 Å, b = 2.761 Å, c = 10.027 Å, β = 131.6 °
   Mg: 5 O at 2.01–2.19 Å
   W: 6 O at 1.90–2.28 Å, 2 to 4 W at 2.57–2.76 Å
   O: 3 W at 1.90–2.28 Å, 0 to 2 Mg at 2.01–2.19 Å

* * *

## MgWBr4O polymorphs (±5 kJ/mol)

A) Cm, 172.1 Å³ per formula unit, energy above the lowest 0.0 kJ/mol; a = 13.343 Å, b = 3.790 Å, c = 8.575 Å, β = 127.5 °
   Mg (0.799, 0.500, 0.546): 6 Br at 2.61–2.80 Å
   W (0.025, 0.000, 0.998): 2 O at 1.90 Å, 4 Br at 2.54–2.61 Å
   Br (0.765, 0.500, 0.207): 1 W at 2.54 Å, 1 Mg at 2.65 Å
   Br (0.278, 0.500, 0.765): 1 W at 2.61 Å, 2 Mg at 2.80 Å
   Br (0.053, 0.000, 0.319): 1 W at 2.54 Å, 1 Mg at 2.61 Å
   Br (0.982, 0.000, 0.657): 1 W at 2.61 Å, 2 Mg at 2.76 Å
   O (0.021, 0.500, 0.989): 2 W at 1.90 Å
B) Cm, 171.5 Å³ per formula unit, energy above the lowest 2.3 kJ/mol; a = 13.230 Å, b = 3.854 Å, c = 9.032 Å, β = 131.9 °
   Mg (0.721, 0.000, 0.333): 1 O at 2.27 Å, 5 Br at 2.54–2.66 Å
   W (0.506, 0.500, 0.985): 2 O at 1.94 Å, 4 Br at 2.44–2.68 Å
   Br (0.773, 0.500, 0.188): 2 Mg at 2.66 Å, 1 W at 2.68 Å
   Br (0.265, 0.500, 0.816): 1 W at 2.44 Å
   Br (0.088, 0.000, 0.345): 1 W at 2.65 Å, 2 Mg at 2.65 Å
   Br (0.964, 0.000, 0.666): 1 W at 2.54 Å, 1 Mg at 2.54 Å
   O (0.524, 0.000, 0.010): 2 W at 1.94 Å, 1 Mg at 2.27 Å
C) I-4, 160.9 Å³ per formula unit, energy above the lowest 38.8 kJ/mol; a = 9.183 Å, c = 3.815 Å
   Mg (0.000, 0.000, 0.500): 4 Br at 2.53 Å
   W (0.000, 0.500, 0.250): 2 O at 1.91 Å, 4 Br at 2.59 Å
   Br (0.915, 0.232, 0.206): 1 Mg at 2.53 Å, 1 W at 2.59 Å
   O (0.500, 0.000, 0.250): 2 W at 1.91 Å

* * *

## MgWF5 polymorphs

1) P2_1/c, 91.0 Å³ per formula unit, relative energy 12.6 kJ/mol
   Mg: 6 F at 1.91–2.29 Å
   W: 6 F at 2.00–2.10 Å
   F: 1 Mg at 1.94 Å, 1 W at 2.05 Å
   F: 2 Mg at 2.00–2.09 Å, 1 W at 2.06 Å
   F: 1 Mg at 1.91 Å, 1 W at 2.00 Å
   F: 1 Mg at 1.91 Å, 1 W at 2.05 Å
   F: 2 W at 2.09 Å, 1 Mg at 2.29 Å
2) P-1, 93.0 Å³ per formula unit, relative energy 0.0 kJ/mol
   Mg: 6 F at 1.90–2.18 Å
   W: 6 F at 2.03–2.10 Å
   W: 6 F at 2.03–2.09 Å
   F: 2 W at 2.09 Å, 1 Mg at 2.18 Å
   F: 1 Mg at 1.91 Å, 1 W at 2.03 Å
   F: 1 Mg at 1.90 Å, 1 W at 2.03 Å
   F: 1 Mg at 1.93 Å, 1 W at 2.05 Å
   F: 2 Mg at 2.00–2.12 Å, 1 W at 2.05 Å